Crystal structures (calculated, ±0.03 eV per atom)

### Na4Sn2Ta2Si5SO24
Space group P1 (No. 1), 114 atoms in the conventional cell
Cell: a = 8.810 Å, b = 8.815 Å, c = 22.230 Å, α = 89.63 °, β = 89.68 °, γ = 60.09 °
Na: neighbours 5 to 8 O at 2.27–3.04 Å
Ta: neighbours 6 O at 1.87–2.19 Å
Si: neighbours 4 O at 1.58–1.66 Å
Sn: neighbours 6 O at 1.94–2.28 Å
S: neighbours 4 O at 1.45–1.48 Å
O: neighbours 0 to 1 Si at 1.58–1.66 Å, 0 to 1 Sn at 1.94–2.28 Å, 0 to 3 Na at 2.27–3.04 Å, 0 to 1 Ta at 1.87–2.19 Å, 0 to 1 S at 1.45–1.48 Å
Volume 498.8 Å³ per formula unit, formation energy -100.38 eV per formula unit

### Na6Sn4Ta4Si9S3O48
Space group P1 (No. 1), 222 atoms in the conventional cell
Cell: a = 8.782 Å, b = 15.261 Å, c = 22.230 Å, α = 89.86 °, β = 89.88 °, γ = 89.92 °
Na: neighbours 6 to 8 O at 2.25–3.05 Å
Ta: neighbours 6 O at 1.83–2.29 Å
Si: neighbours 4 O at 1.58–1.66 Å
Sn: neighbours 6 O at 1.91–2.40 Å
S: neighbours 4 O at 1.44–1.50 Å
O: neighbours 0 to 1 Si at 1.58–1.66 Å, 0 to 1 Ta at 1.83–2.29 Å, 0 to 1 S at 1.44–1.50 Å, 0 to 2 Na at 2.25–3.05 Å, 0 to 1 Sn at 1.91–2.40 Å
Volume 993.2 Å³ per formula unit, formation energy -189.79 eV per formula unit

### Na10Sn4Ta4Si11SO48
Space group P1 (No. 1), 234 atoms in the conventional cell
Cell: a = 8.873 Å, b = 15.379 Å, c = 22.098 Å, α = 90.12 °, β = 90.07 °, γ = 90.09 °
Na: neighbours 6 to 8 O at 2.29–3.05 Å
Ta: neighbours 6 O at 1.89–2.05 Å
Si: neighbours 4 O at 1.59–1.65 Å
Sn: neighbours 6 O at 1.97–2.31 Å
S: neighbours 4 O at 1.46 Å
O: neighbours 0 to 1 S at 1.46 Å, 0 to 1 Sn at 1.97–2.31 Å, 0 to 1 Si at 1.59–1.65 Å, 0 to 3 Na at 2.29–3.05 Å, 0 to 1 Ta at 1.89–2.05 Å
Volume 1005.2 Å³ per formula unit, formation energy -211.54 eV per formula unit

### NaSnTaSi2SO12
Space group Cc (No. 9), 72 atoms in the conventional cell
Cell: a = 15.132 Å, b = 8.720 Å, c = 9.086 Å, β = 125.23 °
Na ×4 at 0.2460 0.2182 0.5060; neighbours 6 O at 2.33–2.71 Å
Ta ×4 at 0.1126 0.2497 0.0715; neighbours 6 O at 1.91–2.06 Å
Si ×4 at 0.0002 0.4561 0.2459; neighbours 4 O at 1.59–1.65 Å
Si ×4 at 0.1450 0.8920 0.2523; neighbours 4 O at 1.58–1.64 Å
Sn ×4 at 0.3952 0.2341 0.9321; neighbours 6 O at 1.92–2.22 Å
S ×4 at 0.3570 0.3957 0.2501; neighbours 4 O at 1.45–1.49 Å
O ×4 at 0.9183 0.5479 0.0643; neighbours 1 Si at 1.59 Å, 1 Sn at 1.93 Å
O ×4 at 0.0305 0.8410 0.0811; neighbours 1 Si at 1.58 Å, 1 Sn at 1.92 Å
O ×4 at 0.8471 0.8601 0.0857; neighbours 1 S at 1.45 Å, 1 Sn at 2.20 Å
O ×4 at 0.5675 0.9251 0.9176; neighbours 1 Si at 1.65 Å, 1 Ta at 1.91 Å
O ×4 at 0.4584 0.6606 0.9129; neighbours 1 S at 1.47 Å, 1 Ta at 2.06 Å
O ×4 at 0.6528 0.6397 0.9372; neighbours 1 Si at 1.64 Å, 1 Ta at 1.91 Å
O ×4 at 0.4241 0.1618 0.7597; neighbours 1 Si at 1.60 Å, 1 Sn at 1.96 Å, 1 Na at 2.38 Å
O ×4 at 0.3446 0.4407 0.7590; neighbours 1 S at 1.45 Å, 1 Sn at 2.22 Å, 1 Na at 2.71 Å
O ×4 at 0.2389 0.1981 0.7552; neighbours 1 Si at 1.61 Å, 1 Sn at 1.97 Å, 1 Na at 2.33 Å
O ×4 at 0.0872 0.3587 0.2318; neighbours 1 Si at 1.63 Å, 1 Ta at 1.95 Å, 1 Na at 2.56 Å
O ×4 at 0.1537 0.0771 0.2355; neighbours 1 Si at 1.63 Å, 1 Ta at 1.95 Å, 1 Na at 2.35 Å
O ×4 at 0.2708 0.3159 0.2521; neighbours 1 S at 1.49 Å, 1 Ta at 2.05 Å, 1 Na at 2.68 Å
Volume 244.8 Å³ per formula unit, formation energy -44.48 eV per formula unit

* * *

Crystal structures (±3 kJ/mol per atom)

Na14Zn5Sn3Si6S6O48
Space group P1 (No. 1), 246 atoms in the conventional cell
Cell: a = 8.857 Å, b = 15.650 Å, c = 21.698 Å, α = 90.67 °, β = 90.52 °, γ = 90.14 °
Na: neighbours 5 to 9 O at 2.18–3.01 Å
Zn: neighbours 3 to 5 O at 1.86–2.20 Å
Si: neighbours 4 O at 1.57–1.69 Å
Sn: neighbours 6 O at 1.93–2.42 Å
S: neighbours 4 O at 1.43–1.52 Å
O: neighbours 0 to 1 Si at 1.57–1.69 Å, 0 to 1 Zn at 1.86–2.20 Å, 0 to 4 Na at 2.18–3.01 Å, 0 to 1 S at 1.43–1.52 Å, 0 to 1 Sn at 1.93–2.42 Å
Volume 1002.5 Å³ per formula unit, formation energy -17154 kJ/mol

Na14Zn4Sn4Si7S5O48
Space group P1 (No. 1), 246 atoms in the conventional cell
Cell: a = 8.979 Å, b = 15.399 Å, c = 21.784 Å, α = 89.01 °, β = 89.91 °, γ = 89.74 °
Na: neighbours 5 to 9 O at 2.19–3.05 Å
Zn: neighbours 3 to 5 O at 1.88–2.32 Å
Si: neighbours 4 O at 1.58–1.68 Å
Sn: neighbours 6 O at 1.93–2.36 Å
S: neighbours 4 O at 1.44–1.53 Å
O: neighbours 0 to 1 Si at 1.58–1.68 Å, 0 to 1 Zn at 1.88–2.32 Å, 0 to 4 Na at 2.19–3.05 Å, 0 to 1 S at 1.44–1.53 Å, 0 to 1 Sn at 1.93–2.36 Å
Volume 1003.9 Å³ per formula unit, formation energy -17674 kJ/mol

Na6Zn3SnSi2S4O24
Space group P1 (No. 1), 120 atoms in the conventional cell
Cell: a = 8.751 Å, b = 8.871 Å, c = 21.883 Å, α = 89.99 °, β = 88.23 °, γ = 61.20 °
Na: neighbours 4 to 8 O at 2.19–3.03 Å
Zn: neighbours 4 to 6 O at 1.87–2.27 Å
Si: neighbours 4 O at 1.60–1.68 Å
Sn: neighbours 6 O at 1.92–2.19 Å
S: neighbours 4 O at 1.44–1.52 Å
O: neighbours 0 to 1 S at 1.44–1.52 Å, 0 to 1 Zn at 1.87–2.27 Å, 0 to 3 Na at 2.19–3.03 Å, 0 to 1 Si at 1.60–1.68 Å, 0 to 1 Sn at 1.92–2.19 Å
Volume 495.9 Å³ per formula unit, formation energy -7943 kJ/mol